Relaxed crystal structures (calculated, ±0.05 eV per atom)

NaLiO
Space group P6_3/mmc (No. 194), 6 atoms in the conventional cell
Cell: a = 3.294 Å, c = 6.559 Å
Na ×2 at 0.0000 0.0000 0.5000
Li ×2 at 0.3333 0.6667 0.7500
O ×2 at 0.3333 0.6667 0.2500
Volume 30.8 Å³ per formula unit, formation energy −5.07 eV per formula unit

Ca8Mn5Ti3O21
Space group P1 (No. 1), 37 atoms in the conventional cell
Cell: a = 7.510 Å, b = 7.615 Å, c = 7.843 Å, α = 90.83 °, β = 90.04 °, γ = 90.20 °
Ca ×1 at 0.7571 0.7184 0.2569
Ca ×1 at 0.7765 0.7112 0.7740
Ca ×1 at 0.7772 0.2509 0.2687
Ca ×1 at 0.7461 0.2694 0.7211
Ca ×1 at 0.2531 0.7555 0.2090
Ca ×1 at 0.2838 0.7187 0.7574
Ca ×1 at 0.2469 0.2781 0.2951
Ca ×1 at 0.2283 0.2868 0.8024
Ti ×1 at 0.9964 0.0111 0.9825
Ti ×1 at 0.0084 0.9974 0.5148
Ti ×1 at 0.5105 0.0010 0.9692
Mn ×1 at 1.0000 0.4968 0.0355
Mn ×1 at 0.0133 0.5075 0.5224
Mn ×1 at 0.5046 0.9841 0.4798
Mn ×1 at 0.5066 0.4939 0.0124
Mn ×1 at 0.5092 0.4992 0.5099
O ×1 at 0.9785 0.0587 0.7549
O ×1 at 0.0491 0.5383 0.2675
O ×1 at 0.9668 0.4627 0.7995
O ×1 at 0.2536 0.9607 0.9632
O ×1 at 0.5423 0.9744 0.7414
O ×1 at 0.5444 0.5090 0.7647
O ×1 at 0.7449 0.0543 0.0276
O ×1 at 0.7976 0.9724 0.4056
O ×1 at 0.7410 0.4720 0.0814
O ×1 at 0.7609 0.5258 0.4933
O ×1 at 0.2189 0.9956 0.3931
O ×1 at 0.2584 0.5335 0.9895
O ×1 at 0.2613 0.4700 0.5609
O ×1 at 0.9604 0.7779 0.0296
O ×1 at 0.0289 0.7583 0.5909
O ×1 at 0.0449 0.2219 0.0877
O ×1 at 0.9914 0.2524 0.4912
O ×1 at 0.5318 0.7620 0.0436
O ×1 at 0.4768 0.7248 0.4186
O ×1 at 0.4509 0.2452 0.0304
O ×1 at 0.5290 0.2500 0.4543
Volume 448.5 Å³ per formula unit, formation energy −107.01 eV per formula unit

TbNi5
Space group P6/mmm (No. 191), 6 atoms in the conventional cell
Cell: a = 4.866 Å, c = 3.938 Å
Tb ×1 at 0.0000 0.0000 0.0000
Ni ×2 at 0.3333 0.6667 0.0000
Ni ×3 at 0.5000 0.0000 0.5000
Volume 80.7 Å³ per formula unit, formation energy −1.84 eV per formula unit

* * *

Relaxed crystal structures (±0.03 eV/atom)

### RbNa3Li12Ti4O16
Space group I4/m (No. 87), 72 atoms in the conventional cell
Cell: a = 11.177 Å, c = 6.480 Å
Rb ×2 at 0.0000 0.0000 0.0000; neighbours 12 O at 2.89–3.75 Å
Na ×2 at 0.5000 0.5000 0.0000; neighbours 8 O at 2.76 Å
Na ×4 at 0.0000 0.5000 0.7500; neighbours 8 O at 2.61–2.76 Å
Li ×8 at 0.2206 0.5817 0.5000; neighbours 4 O at 1.93–2.01 Å
Li ×16 at 0.7290 0.5955 0.7453; neighbours 4 O at 1.90–2.09 Å
Ti ×8 at 0.7774 0.4189 0.0000; neighbours 4 O at 1.81 Å
O ×8 at 0.9081 0.3224 0.0000; neighbours 1 Ti at 1.82 Å, 3 Li at 1.90–2.00 Å, 2 Na at 2.76 Å, 1 Rb at 3.75 Å
O ×16 at 0.6876 0.4134 0.7670; neighbours 1 Ti at 1.81 Å, 3 Li at 1.90–2.09 Å, 1 Na at 2.76 Å, 1 Rb at 2.89 Å
O ×8 at 0.8320 0.5714 0.0000; neighbours 1 Ti at 1.81 Å, 3 Li at 1.93–2.03 Å, 2 Na at 2.61 Å
Volume 404.8 Å³ per formula unit, formation energy -2.553 eV/atom

---

### NaLi2Ru6O12
Space group P-1 (No. 2), 42 atoms in the conventional cell
Cell: a = 5.566 Å, b = 8.059 Å, c = 12.385 Å, α = 106.77 °, β = 90.48 °, γ = 90.07 °
Na ×2 at 0.3471 0.1399 0.1013; neighbours 5 O at 2.33–2.75 Å
Li ×2 at 0.6266 0.0691 0.7251; neighbours 5 O at 1.97–2.08 Å
Li ×2 at 0.1338 0.0663 0.7317; neighbours 5 O at 1.94–2.14 Å
Ru ×2 at 0.6236 0.2836 0.3564; neighbours 3 O at 1.76–1.89 Å
Ru ×2 at 0.1194 0.2731 0.3609; neighbours 3 O at 1.77–1.87 Å
Ru ×2 at 0.1522 0.6149 0.0571; neighbours 5 O at 1.94–2.04 Å, 3 Ru at 2.55–2.60 Å
Ru ×2 at 0.6092 0.6424 0.0714; neighbours 4 O at 1.94–2.08 Å, 3 Ru at 2.55–2.74 Å
Ru ×2 at 0.8972 0.6614 0.3395; neighbours 6 O at 1.88–2.09 Å, 1 Ru at 2.53 Å
Ru ×2 at 0.3512 0.6600 0.3449; neighbours 6 O at 1.88–2.04 Å, 1 Ru at 2.53 Å
O ×2 at 0.3749 0.1796 0.6426; neighbours 2 Ru at 1.96–1.97 Å, 2 Li at 2.07–2.11 Å
O ×2 at 0.8743 0.1450 0.6278; neighbours 2 Ru at 1.96 Å, 2 Li at 2.04–2.14 Å
O ×2 at 0.6256 0.2150 0.9786; neighbours 2 Ru at 1.95–1.99 Å, 2 Na at 2.38–2.75 Å
O ×2 at 0.1236 0.3596 0.0449; neighbours 3 Ru at 2.02–2.08 Å, 1 Na at 2.42 Å
O ×2 at 0.8769 0.5385 0.6991; neighbours 3 Ru at 1.87–1.99 Å
O ×2 at 0.3775 0.5163 0.6944; neighbours 3 Ru at 1.89–2.05 Å
O ×2 at 0.6145 0.0895 0.2425; neighbours 1 Ru at 1.78 Å, 2 Li at 1.97 Å, 1 Na at 2.41 Å
O ×2 at 0.1207 0.0838 0.2439; neighbours 1 Ru at 1.77 Å, 2 Li at 1.94–1.98 Å, 1 Na at 2.33 Å
O ×2 at 0.3656 0.6532 0.4954; neighbours 2 Ru at 1.76–1.88 Å
O ×2 at 0.8857 0.6562 0.4902; neighbours 2 Ru at 1.77–1.88 Å
O ×2 at 0.6332 0.3318 0.8133; neighbours 3 Ru at 1.94–1.98 Å, 1 Li at 2.08 Å
O ×2 at 0.1162 0.3276 0.8270; neighbours 3 Ru at 1.94–2.09 Å, 1 Li at 2.10 Å
Volume 265.9 Å³ per formula unit, formation energy -0.941 eV/atom

---

### NaLi3SiO4
Space group I4_1/a (No. 88), 144 atoms in the conventional cell, origin choice 2
Cell: a = 10.703 Å, c = 12.534 Å
Na ×16 at 0.7793 0.9861 0.5965; neighbours 7 O at 2.40–3.04 Å
Li ×16 at 0.1605 0.2800 0.6868; neighbours 4 O at 1.92–2.02 Å
Li ×16 at 0.3421 0.7297 0.6941; neighbours 4 O at 1.83–2.12 Å
Li ×16 at 0.3653 0.2505 0.5712; neighbours 5 O at 1.90–2.45 Å
Si ×16 at 0.4616 0.4309 0.6946; neighbours 4 O at 1.63 Å
O ×16 at 0.3265 0.3326 0.4332; neighbours 1 Si at 1.63 Å, 3 Li at 1.83–1.98 Å, 2 Na at 2.46–3.04 Å
O ×16 at 0.5395 0.8979 0.4138; neighbours 1 Si at 1.63 Å, 4 Li at 1.90–2.45 Å, 1 Na at 2.40 Å
O ×16 at 0.0517 0.4233 0.7010; neighbours 1 Si at 1.63 Å, 3 Li at 1.93–2.15 Å, 2 Na at 2.43–2.74 Å
O ×16 at 0.3361 0.3453 0.7031; neighbours 1 Si at 1.63 Å, 3 Li at 1.92–2.02 Å, 2 Na at 2.49–2.56 Å
Volume 89.7 Å³ per formula unit, formation energy -2.629 eV/atom

* * *

NaMg14TiO16
Space group Pmmm (No. 47), 32 atoms in the conventional cell
Cell: a = 4.220 Å, b = 8.414 Å, c = 8.443 Å
Na ×1 at 0.5000 0.0000 0.0000; neighbours 6 O at 2.11–2.26 Å
Mg ×1 at 0.5000 0.5000 0.5000; neighbours 6 O at 2.07–2.11 Å
Mg ×1 at 0.5000 0.0000 0.5000; neighbours 6 O at 2.00–2.14 Å
Mg ×2 at 0.0000 0.2400 0.0000; neighbours 6 O at 2.02–2.19 Å
Mg ×2 at 0.0000 0.2479 0.5000; neighbours 6 O at 2.09–2.12 Å
Mg ×2 at 0.0000 0.5000 0.7468; neighbours 6 O at 2.08–2.14 Å
Mg ×2 at 0.0000 0.0000 0.7522; neighbours 6 O at 2.09–2.13 Å
Mg ×4 at 0.5000 0.2443 0.7464; neighbours 6 O at 2.06–2.15 Å
Ti ×1 at 0.5000 0.5000 0.0000; neighbours 6 O at 1.94–2.11 Å
O ×2 at 0.5000 0.5000 0.7500; neighbours 5 Mg at 2.11–2.15 Å, 1 Ti at 2.11 Å
O ×2 at 0.5000 0.0000 0.7365; neighbours 5 Mg at 2.00–2.11 Å, 1 Na at 2.22 Å
O ×4 at 0.0000 0.2515 0.7511; neighbours 6 Mg at 2.09–2.12 Å
O ×1 at 0.0000 0.5000 0.0000; neighbours 2 Ti at 2.11 Å, 4 Mg at 2.14–2.19 Å
O ×1 at 0.0000 0.0000 0.0000; neighbours 4 Mg at 2.02–2.09 Å, 2 Na at 2.11 Å
O ×1 at 0.0000 0.5000 0.5000; neighbours 6 Mg at 2.08–2.12 Å
O ×1 at 0.0000 0.0000 0.5000; neighbours 6 Mg at 2.09–2.13 Å
O ×2 at 0.5000 0.2689 0.0000; neighbours 1 Ti at 1.94 Å, 4 Mg at 2.12–2.15 Å, 1 Na at 2.26 Å
O ×2 at 0.5000 0.2541 0.5000; neighbours 6 Mg at 2.07–2.14 Å
Volume 299.8 Å³ per formula unit, formation energy -3.044 eV/atom

NaMg2V3O10
Space group P-1 (No. 2), 32 atoms in the conventional cell
Cell: a = 6.714 Å, b = 6.747 Å, c = 9.598 Å, α = 104.53 °, β = 100.51 °, γ = 101.92 °
Na ×2 at 0.6450 0.0222 0.3669; neighbours 7 O at 2.38–3.04 Å
Mg ×2 at 0.7589 0.4308 0.7062; neighbours 6 O at 2.03–2.13 Å
Mg ×2 at 0.2069 0.1849 0.0187; neighbours 6 O at 2.03–2.16 Å
V ×2 at 0.1136 0.0495 0.3109; neighbours 4 O at 1.67–1.81 Å
V ×2 at 0.2269 0.4274 0.6139; neighbours 4 O at 1.65–1.82 Å
V ×2 at 0.7685 0.3372 0.0463; neighbours 4 O at 1.64–1.86 Å
O ×2 at 0.0632 0.1929 0.4818; neighbours 2 V at 1.76–1.81 Å, 2 Na at 2.71–3.04 Å
O ×2 at 0.7251 0.1050 0.6525; neighbours 1 V at 1.70 Å, 1 Mg at 2.08 Å, 2 Na at 2.41–2.59 Å
O ×2 at 0.5217 0.2391 0.0433; neighbours 1 V at 1.64 Å, 1 Mg at 2.03 Å
O ×2 at 0.2279 0.2430 0.2446; neighbours 1 V at 1.70 Å, 2 Mg at 2.08–2.11 Å
O ×2 at 0.8726 0.9101 0.2086; neighbours 1 V at 1.67 Å, 1 Mg at 2.05 Å, 1 Na at 2.44 Å
O ×2 at 0.8714 0.1314 0.9890; neighbours 1 V at 1.69 Å, 2 Mg at 2.07–2.16 Å
O ×2 at 0.0938 0.5191 0.7562; neighbours 2 V at 1.82–1.86 Å, 1 Mg at 2.13 Å
O ×2 at 0.7206 0.3963 0.4769; neighbours 1 V at 1.66 Å, 1 Mg at 2.12 Å, 1 Na at 2.38 Å
O ×2 at 0.7858 0.4967 0.9334; neighbours 1 V at 1.71 Å, 2 Mg at 2.07 Å
O ×2 at 0.5576 0.6338 0.3201; neighbours 1 V at 1.65 Å, 1 Mg at 2.03 Å, 1 Na at 2.47 Å
Volume 199.5 Å³ per formula unit, formation energy -2.618 eV/atom

NaMgVO3
Space group Cm (No. 8), 12 atoms in the conventional cell
Cell: a = 10.713 Å, b = 4.110 Å, c = 3.325 Å, β = 107.26 °
Na ×2 at 0.8752 0.5000 0.3881; neighbours 8 O at 2.60–2.91 Å
Mg ×2 at 0.6811 0.0000 0.6784; neighbours 5 O at 1.93–2.08 Å
V ×2 at 0.0487 0.0000 0.0483; neighbours 5 O at 1.83–2.07 Å
O ×2 at 0.0727 0.5000 0.0743; neighbours 2 Mg at 2.00 Å, 2 V at 2.07 Å, 2 Na at 2.61 Å
O ×2 at 0.8699 0.0000 0.8625; neighbours 1 V at 1.83 Å, 1 Mg at 1.93 Å, 4 Na at 2.60–2.69 Å
O ×2 at 0.6486 0.5000 0.6449; neighbours 2 V at 1.95 Å, 2 Mg at 2.08 Å, 2 Na at 2.80–2.91 Å
Volume 69.9 Å³ per formula unit, formation energy -2.452 eV/atom

NaMg4V3O12
Space group I-42d (No. 122), 80 atoms in the conventional cell
Cell: a = 6.857 Å, c = 19.144 Å
Na ×4 at 0.0000 0.0000 0.5000; neighbours 8 O at 2.35–2.66 Å
Mg ×8 at 0.5000 0.5000 0.7255; neighbours 6 O at 2.08–2.13 Å
Mg ×8 at 0.7420 0.7500 0.6250; neighbours 6 O at 2.01–2.15 Å
V ×4 at 0.5000 0.5000 0.5000; neighbours 4 O at 1.71 Å
V ×8 at 0.8498 0.2500 0.6250; neighbours 4 O at 1.71 Å
O ×16 at 0.5546 0.7073 0.5458; neighbours 1 V at 1.71 Å, 2 Mg at 2.01–2.08 Å
O ×16 at 0.7287 0.0426 0.5983; neighbours 1 V at 1.72 Å, 2 Mg at 2.07–2.13 Å, 1 Na at 2.66 Å
O ×16 at 0.9903 0.6990 0.5587; neighbours 1 V at 1.71 Å, 2 Mg at 2.10–2.15 Å, 1 Na at 2.35 Å
Volume 225.1 Å³ per formula unit, formation energy -2.750 eV/atom
Same arrangement of atoms: NaMg4As3O12

NaMg6YO8
Space group P4/mmm (No. 123), 16 atoms in the conventional cell
Cell: a = 4.343 Å, c = 8.794 Å
Na ×1 at 0.0000 0.0000 0.5000; neighbours 6 O at 2.17–2.22 Å
Y ×1 at 0.0000 0.0000 0.0000; neighbours 6 O at 2.17 Å
Mg ×1 at 0.5000 0.5000 0.0000; neighbours 6 O at 2.17 Å
Mg ×1 at 0.5000 0.5000 0.5000; neighbours 6 O at 2.17–2.22 Å
Mg ×4 at 0.0000 0.5000 0.2731; neighbours 6 O at 2.00–2.40 Å
O ×2 at 0.0000 0.0000 0.2474; neighbours 1 Y at 2.18 Å, 4 Mg at 2.18 Å, 1 Na at 2.22 Å
O ×2 at 0.5000 0.5000 0.2475; neighbours 6 Mg at 2.18–2.22 Å
O ×2 at 0.0000 0.5000 0.0000; neighbours 4 Mg at 2.17–2.40 Å, 2 Y at 2.17 Å
O ×2 at 0.0000 0.5000 0.5000; neighbours 4 Mg at 2.00–2.17 Å, 2 Na at 2.17 Å
Volume 165.9 Å³ per formula unit, formation energy -2.972 eV/atom
Same arrangement of atoms: SrMg6NbO8, Mg6YFeO8, LiMg6CrO8, Mg6CrVO8

NaMg14YO16
Space group Pmmm (No. 47), 32 atoms in the conventional cell
Cell: a = 4.274 Å, b = 8.497 Å, c = 8.588 Å
Na ×1 at 0.0000 0.0000 0.0000; neighbours 6 O at 2.14–2.26 Å
Y ×1 at 0.0000 0.0000 0.5000; neighbours 6 O at 2.14–2.22 Å
Mg ×1 at 0.0000 0.5000 0.5000; neighbours 6 O at 2.03–2.14 Å
Mg ×1 at 0.0000 0.5000 0.0000; neighbours 6 O at 1.99–2.16 Å
Mg ×2 at 0.5000 0.0000 0.7685; neighbours 6 O at 1.99–2.31 Å
Mg ×2 at 0.5000 0.5000 0.7539; neighbours 6 O at 2.11–2.18 Å
Mg ×2 at 0.5000 0.2622 0.5000; neighbours 6 O at 2.02–2.23 Å
Mg ×2 at 0.5000 0.2486 0.0000; neighbours 6 O at 2.11–2.16 Å
Mg ×4 at 0.0000 0.2546 0.7610; neighbours 6 O at 2.05–2.24 Å
O ×2 at 0.0000 0.2609 0.5000; neighbours 5 Mg at 2.03–2.24 Å, 1 Y at 2.22 Å
O ×2 at 0.0000 0.2658 0.0000; neighbours 5 Mg at 1.99–2.14 Å, 1 Na at 2.26 Å
O ×4 at 0.5000 0.2499 0.7486; neighbours 6 Mg at 2.13–2.16 Å
O ×1 at 0.5000 0.0000 0.5000; neighbours 2 Y at 2.14 Å, 4 Mg at 2.23–2.31 Å
O ×1 at 0.5000 0.0000 0.0000; neighbours 4 Mg at 1.99–2.11 Å, 2 Na at 2.14 Å
O ×1 at 0.5000 0.5000 0.5000; neighbours 6 Mg at 2.02–2.18 Å
O ×1 at 0.5000 0.5000 0.0000; neighbours 6 Mg at 2.11–2.14 Å
O ×2 at 0.0000 0.0000 0.7497; neighbours 4 Mg at 2.14–2.17 Å, 1 Y at 2.14 Å, 1 Na at 2.15 Å
O ×2 at 0.0000 0.5000 0.7480; neighbours 6 Mg at 2.09–2.16 Å
Volume 311.9 Å³ per formula unit, formation energy -3.053 eV/atom

* * *

NaMg14L in P-6m2 (No. 187): L = Cr, Mo and W (±1.2 kcal/mol per atom)

compound	a (Å)	c (Å)	energy of formation (kcal/mol)
NaMg14Cr	6.381	10.240	33
NaMg14Mo	6.341	10.111	51
NaMg14W	6.319	10.118	68

* * *

Crystal structures of NaLiMg14 (±7 meV/atom)

1) Amm2, 367.7 Å³ per formula unit, energy above the lowest 0 meV/atom; a = 10.346 Å, b = 6.378 Å, c = 11.144 Å
   Na: 2 Li at 3.19 Å, 10 Mg at 3.21 Å
   Li: 10 Mg at 3.13–3.23 Å, 2 Na at 3.19 Å
   Mg: 8 to 12 Mg at 3.15–3.23 Å, 0 to 2 Li at 3.13–3.23 Å, 0 to 2 Na at 3.21 Å
2) P-6m2, 367.4 Å³ per formula unit, energy above the lowest 1 meV/atom; a = 6.407 Å, c = 10.337 Å
   Na: 12 Mg at 3.20–3.23 Å
   Li: 12 Mg at 3.13–3.20 Å
   Mg: 10 to 12 Mg at 3.13–3.24 Å, 0 to 2 Li at 3.13–3.20 Å, 0 to 2 Na at 3.20–3.23 Å